## Mg14CdVO16 polymorphs (computed, machine-learned potential, ±20 kJ/mol)

a) P4/mmm, 304.6 Å³ per formula unit, relative energy 0.0 kJ/mol
   Mg: 6 O at 2.00–2.16 Å
   V: 6 O at 2.12 Å
   Cd: 6 O at 2.12–2.24 Å
   O: 4 to 6 Mg at 2.00–2.16 Å, 0 to 2 V at 2.12 Å, 0 to 2 Cd at 2.12–2.24 Å

b) Pmmm, 305.1 Å³ per formula unit, relative energy 10.4 kJ/mol
   Mg: 6 O at 1.99–2.16 Å
   V: 6 O at 2.05–2.16 Å
   Cd: 6 O at 2.12–2.24 Å
   O: 4 to 6 Mg at 1.99–2.16 Å, 0 to 2 V at 2.05–2.16 Å, 0 to 2 Cd at 2.12–2.24 Å

* * *

## Sr2CdWO6 polymorphs (±6 kJ/mol)

A) Fm-3m, 137.0 Å³ per formula unit, energy above the lowest 66.6 kJ/mol; a = 8.183 Å
   Sr (0.250, 0.750, 0.250): 12 O at 2.90 Å
   Cd (0.500, 0.000, 0.500): 6 O at 2.19 Å
   W (0.000, 0.000, 0.500): 6 O at 1.90 Å
   O (0.000, 0.268, 0.000): 1 W at 1.90 Å, 1 Cd at 2.19 Å, 4 Sr at 2.90 Å

B) P2_1/c, 134.4 Å³ per formula unit, energy above the lowest 0.0 kJ/mol; a = 5.705 Å, b = 5.822 Å, c = 9.901 Å, β = 125.2 °
   Sr (0.758, 0.044, 0.249): 10 O at 2.48–3.36 Å
   Cd (0.500, 0.000, 0.500): 6 O at 2.25–2.28 Å
   W (0.000, 0.500, 0.500): 6 O at 1.92 Å
   O (0.137, 0.769, 0.454): 1 W at 1.92 Å, 1 Cd at 2.28 Å, 3 Sr at 2.51–2.86 Å
   O (0.232, 0.313, 0.461): 1 W at 1.92 Å, 1 Cd at 2.26 Å, 3 Sr at 2.50–2.82 Å
   O (0.310, 0.974, 0.229): 1 W at 1.92 Å, 1 Cd at 2.25 Å, 4 Sr at 2.48–3.36 Å

C) C2/m, 134.6 Å³ per formula unit, energy above the lowest 10.3 kJ/mol; a = 9.881 Å, b = 5.717 Å, c = 5.811 Å, β = 124.9 °
   Sr (0.752, 0.500, 0.263): 12 O at 2.47–3.35 Å
   Cd (0.500, 0.000, 0.000): 6 O at 2.24–2.27 Å
   W (0.000, 0.000, 0.500): 6 O at 1.91 Å
   O (0.950, 0.235, 0.677): 1 W at 1.92 Å, 1 Cd at 2.24 Å, 4 Sr at 2.56–3.27 Å
   O (0.774, 0.000, 0.186): 1 W at 1.91 Å, 1 Cd at 2.27 Å, 4 Sr at 2.47–3.35 Å

D) I4/m, 134.1 Å³ per formula unit, energy above the lowest 16.0 kJ/mol; a = 5.687 Å, c = 8.294 Å
   Sr (0.500, 0.000, 0.250): 12 O at 2.56–3.27 Å
   Cd (0.500, 0.500, 0.000): 6 O at 2.23 Å
   W (0.000, 0.000, 0.000): 6 O at 1.91 Å
   O (0.207, 0.335, 0.500): 1 W at 1.91 Å, 1 Cd at 2.24 Å, 4 Sr at 2.56–3.27 Å
   O (0.000, 0.000, 0.231): 1 W at 1.92 Å, 1 Cd at 2.23 Å, 4 Sr at 2.85 Å

* * *

## Relaxed crystal structure (±0.03 eV/atom)

### Sr2MgCdWO6
Space group P1 (No. 1), 11 atoms in the conventional cell
Cell: a = 5.641 Å, b = 5.645 Å, c = 6.705 Å, α = 113.76 °, β = 91.04 °, γ = 118.10 °
Sr ×1 at 0.2557 0.5386 0.6702
Sr ×1 at 0.7219 0.4210 0.2424
Mg ×1 at 0.3977 0.7073 0.1750
Cd ×1 at 0.5453 0.1557 0.6348
W ×1 at 0.0086 0.0016 0.9758
O ×1 at 0.2649 0.8946 0.0503
O ×1 at 0.7820 0.8274 0.1395
O ×1 at 0.2989 0.2943 0.8972
O ×1 at 0.7501 0.0861 0.8913
O ×1 at 0.8832 0.6728 0.6836
O ×1 at 0.1829 0.4005 0.2727
Volume 166.6 Å³ per formula unit, formation energy -2.414 eV/atom

* * *

## Sr2MgCdWO6 polymorphs (±7 kJ/mol)

a) P1, 166.6 Å³ per formula unit, energy above the lowest 0.0 kJ/mol; a = 5.641 Å, b = 5.645 Å, c = 6.705 Å, α = 113.8 °, β = 91.0 °, γ = 118.1 °
   Sr: 6 to 8 O at 2.42–3.32 Å
   Mg: 4 O at 1.95–2.11 Å
   Cd: 3 O at 2.31–2.50 Å
   W: 6 O at 1.88–2.06 Å
   O: 1 W at 1.88–2.06 Å, 0 to 1 Mg at 1.95–2.11 Å, 2 to 3 Sr at 2.42–3.32 Å, 0 to 1 Cd at 2.31–2.50 Å

b) P-1, 160.8 Å³ per formula unit, energy above the lowest 130.5 kJ/mol; a = 5.405 Å, b = 5.876 Å, c = 5.948 Å, α = 113.0 °, β = 107.5 °, γ = 95.7 °
   Sr: 7 O at 2.47–3.29 Å
   Mg: 6 O at 2.07–2.14 Å
   Cd: 4 O at 2.24–2.41 Å
   W: 6 O at 1.92–2.07 Å
   O: 1 W at 1.92–2.07 Å, 1 Mg at 2.07–2.14 Å, 0 to 1 Cd at 2.24–2.41 Å, 2 to 3 Sr at 2.47–3.29 Å

* * *

## YCd3 polymorphs (±0.6 kcal/mol)

a) Cmcm, 90.4 Å³ per formula unit, energy above the lowest 0.0 kcal/mol; a = 6.637 Å, b = 11.156 Å, c = 4.884 Å
   Y (0.000, 0.157, 0.750): 12 Cd at 3.13–3.32 Å, 6 Y at 4.27–4.61 Å
   Cd (0.268, 0.085, 0.250): 8 Cd at 3.03–3.56 Å, 4 Y at 3.13–3.27 Å
   Cd (0.000, 0.666, 0.750): 8 Cd at 3.03–3.30 Å, 4 Y at 3.14–3.32 Å

b) Fm-3m, 88.1 Å³ per formula unit, energy above the lowest 1.4 kcal/mol; a = 7.063 Å
   Y (0.500, 0.500, 0.000): 14 Cd at 3.06–3.53 Å
   Cd (0.000, 0.500, 0.000): 8 Cd at 3.06 Å, 6 Y at 3.53 Å
   Cd (0.750, 0.750, 0.250): 10 Cd at 3.06–3.53 Å, 4 Y at 3.06 Å

* * *

## Isostructural Y4TCd, T = Ni, Pd and Pt, F-43m (No. 216) (±0.05 eV/atom)

| compound | a (Å) | volume per formula unit (Å³) | T–Y distance (Å) | formation energy from the elements (eV/atom) |
| --- | --- | --- | --- | --- |
| Y4NiCd | 13.496 | 153.6 | 2.80 | -0.303 |
| Y4PdCd | 13.639 | 158.6 | 2.86 | -0.472 |
| Y4PtCd | 13.630 | 158.3 | 2.84 | -0.610 |